Ternary chlorides from TlCl and chlorides of the 3d metals (calculated, machine-learned potential, ±4 kJ/mol)

element: Mn, Co, Ni, Cu
reaction: MnCl2 + TlCl → TlMnCl3, CoCl2 + TlCl → TlCoCl3, NiCl2 + TlCl → TlNiCl3, CuCl2 + TlCl → TlCuCl3
reaction energy per formula unit formed (kJ/mol): -20, -11, -11, -13

---

Ternary oxides from Tl2O3 and oxides of group 13 (±8 kJ/mol)

element: B, Al, Ga
reaction: B2O3 + Tl2O3 → 2 TlBO3, Al2O3 + Tl2O3 → 2 TlAlO3, Ga2O3 + Tl2O3 → 2 TlGaO3
energy per formula unit of product (kJ/mol): 16, 23, 16